Crystal structures (computed, ±1.2 kcal/mol per atom)

### YH18C3S3O18F9
Space group P6_3/m (No. 176), 104 atoms in the conventional cell
Cell: a = 13.686 Å, c = 7.225 Å
Y ×2 at 0.6667 0.3333 0.7500
H ×12 at 0.4553 0.1006 0.6422
H ×12 at 0.5111 0.2763 0.0726
H ×12 at 0.4964 0.3643 0.9597
C ×6 at 0.2266 0.0046 0.2500
S ×6 at 0.3788 0.0581 0.2500
O ×6 at 0.4928 0.1459 0.7500
O ×12 at 0.5490 0.3379 0.9851
O ×6 at 0.4278 0.1794 0.2500
O ×12 at 0.3985 0.0137 0.0811
F ×6 at 0.1719 0.8926 0.2500
F ×12 at 0.1978 0.0404 0.1008
Volume 586.0 Å³ per formula unit, formation energy -1783 kcal/mol
Same arrangement of atoms: LaH18C3S3O18F9, GdH18C3S3O18F9, LuH18C3S3O18F9, HoH18C3S3O18F9

### C2H3F6O4Sb
Space group Cc (No. 9), 64 atoms in the conventional cell
Cell: a = 12.632 Å, b = 8.954 Å, c = 8.435 Å, β = 131.19 °
Sb ×4 at 0.4990 0.3563 0.4961
H ×4 at 0.8173 0.7516 0.0223
H ×4 at 0.2364 0.1425 0.5198
H ×4 at 0.6124 0.0087 0.6936
C ×4 at 0.2730 0.2040 0.7653
C ×4 at 0.1749 0.3379 0.6448
O ×4 at 0.3377 0.1785 0.9569
O ×4 at 0.2905 0.1142 0.6697
O ×4 at 0.6719 0.9204 0.7693
O ×4 at 0.1152 0.3523 0.4618
F ×4 at 0.5991 0.3573 0.4042
F ×4 at 0.3954 0.3540 0.5810
F ×4 at 0.3315 0.3390 0.2104
F ×4 at 0.1711 0.8742 0.7772
F ×4 at 0.9866 0.0655 0.4776
F ×4 at 0.5116 0.1464 0.5165
Volume 179.5 Å³ per formula unit, formation energy -625 kcal/mol

### TbH8C21O10F15
Space group P-1 (No. 2), 110 atoms in the conventional cell
Cell: a = 7.619 Å, b = 9.338 Å, c = 17.212 Å, α = 90.77 °, β = 97.37 °, γ = 98.82 °
Tb ×2 at 0.0546 0.7099 0.0594
H ×2 at 0.6835 0.6504 0.0836
H ×2 at 0.0466 0.9953 0.9197
H ×2 at 0.3300 0.3154 0.0054
H ×2 at 0.2203 0.0901 0.9597
H ×2 at 0.4195 0.6987 0.1696
H ×2 at 0.2537 0.6939 0.2154
H ×2 at 0.6832 0.4282 0.0179
H ×2 at 0.6097 0.2592 0.0227
C ×2 at 0.4252 0.0485 0.1699
C ×2 at 0.2482 0.4174 0.3552
C ×2 at 0.5521 0.0711 0.3307
C ×2 at 0.3071 0.3801 0.2238
C ×2 at 0.1892 0.2999 0.7893
C ×2 at 0.0329 0.7843 0.4225
C ×2 at 0.0066 0.7538 0.3426
C ×2 at 0.3057 0.2579 0.6595
C ×2 at 0.3087 0.0322 0.2261
C ×2 at 0.3693 0.4048 0.3028
C ×2 at 0.0636 0.3442 0.1092
C ×2 at 0.3697 0.0471 0.3055
C ×2 at 0.6072 0.0768 0.1968
C ×2 at 0.2830 0.2269 0.5796
C ×2 at 0.6715 0.0835 0.2760
C ×2 at 0.1263 0.3664 0.1957
C ×2 at 0.1121 0.2042 0.5383
C ×2 at 0.0083 0.3813 0.2490
C ×2 at 0.0668 0.4052 0.3284
C ×2 at 0.3568 0.0371 0.0833
C ×2 at 0.1628 0.2679 0.7018
O ×2 at 0.2894 0.6896 0.1640
O ×2 at 0.7254 0.6251 0.0333
O ×2 at 0.4134 0.1362 0.0405
O ×2 at 0.0437 0.2207 0.0777
O ×2 at 0.0357 0.4534 0.0701
O ×2 at 0.2438 0.9285 0.0597
O ×2 at 0.1068 0.0943 0.9273
O ×2 at 0.6905 0.3312 0.9987
O ×2 at 0.0520 0.3208 0.8189
O ×2 at 0.3420 0.3046 0.8265
F ×2 at 0.2544 0.0402 0.3575
F ×2 at 0.1567 0.7467 0.3112
F ×2 at 0.4237 0.2188 0.5429
F ×2 at 0.1321 0.0060 0.2052
F ×2 at 0.3062 0.4431 0.4308
F ×2 at 0.1965 0.8029 0.4614
F ×2 at 0.4255 0.3735 0.1737
F ×2 at 0.5432 0.4178 0.3284
F ×2 at 0.8466 0.1040 0.3001
F ×2 at 0.8340 0.3726 0.2244
F ×2 at 0.0870 0.1713 0.4624
F ×2 at 0.4749 0.2787 0.6941
F ×2 at 0.0492 0.5827 0.6214
F ×2 at 0.7258 0.0974 0.1463
F ×2 at 0.6120 0.0829 0.4064
Volume 599.8 Å³ per formula unit, formation energy -1358 kcal/mol

---

Crystal structures (±0.05 eV/atom)

### C4H8F3Si
Space group P2_1 (No. 4), 32 atoms in the conventional cell
Cell: a = 5.895 Å, b = 9.426 Å, c = 6.253 Å, β = 103.30 °
Si ×2 at 0.7000 0.2448 0.7798
H ×2 at 0.2978 0.3419 0.5793
H ×2 at 0.0304 0.0773 0.8365
H ×2 at 0.9693 0.9122 0.1643
H ×2 at 0.8646 0.0749 0.5624
H ×2 at 0.1354 0.9143 0.4383
H ×2 at 0.7607 0.9860 0.7701
H ×2 at 0.2390 0.0036 0.2308
H ×2 at 0.2957 0.1484 0.5829
C ×2 at 0.3938 0.2450 0.6306
C ×2 at 0.7010 0.2451 0.0901
C ×2 at 0.8536 0.0798 0.7341
C ×2 at 0.1462 0.9096 0.2665
F ×2 at 0.9194 0.2447 0.2203
F ×2 at 0.5930 0.1307 0.1528
F ×2 at 0.4059 0.8600 0.8476
Volume 169.1 Å³ per formula unit, formation energy -0.495 eV/atom

### RbHfCO4F4
Space group P2_1/c (No. 14), 44 atoms in the conventional cell
Cell: a = 6.921 Å, b = 8.174 Å, c = 13.821 Å, β = 110.50 °
Rb ×4 at 0.5709 0.1867 0.5820
Hf ×4 at 0.0532 0.8371 0.5854
C ×4 at 0.8870 0.5020 0.4945
O ×4 at 0.3104 0.0836 0.7963
O ×4 at 0.8241 0.6338 0.5185
O ×4 at 0.2126 0.6265 0.5372
O ×4 at 0.6298 0.6992 0.7396
F ×4 at 0.1514 0.7385 0.7217
F ×4 at 0.7957 0.9029 0.6045
F ×4 at 0.3327 0.9183 0.6042
F ×4 at 0.9679 0.8955 0.4297
Volume 183.1 Å³ per formula unit, formation energy -2.471 eV/atom

### HgC2Sb4O2F22
Space group P2_1/c (No. 14), 62 atoms in the conventional cell
Cell: a = 7.459 Å, b = 13.912 Å, c = 9.829 Å, β = 113.80 °
Hg ×2 at 0.0000 0.0000 0.0000
Sb ×4 at 0.7097 0.5832 0.7448
Sb ×4 at 0.8029 0.2741 0.1205
C ×4 at 0.1973 0.0615 0.1972
O ×4 at 0.2986 0.0982 0.3000
F ×4 at 0.6841 0.5573 0.9207
F ×4 at 0.6798 0.3371 0.9416
F ×4 at 0.2210 0.3896 0.4159
F ×4 at 0.0394 0.1497 0.6257
F ×4 at 0.8641 0.4737 0.7665
F ×4 at 0.9780 0.2236 0.2992
F ×4 at 0.4125 0.7951 0.8892
F ×4 at 0.4003 0.2961 0.2735
F ×4 at 0.2372 0.8803 0.2774
F ×4 at 0.8868 0.3231 0.5256
F ×4 at 0.4732 0.9760 0.1284
Volume 466.6 Å³ per formula unit, formation energy -2.107 eV/atom

### HoC3S3O18F9
Space group P1 (No. 1), 68 atoms in the conventional cell
Cell: a = 8.488 Å, b = 10.532 Å, c = 12.603 Å, α = 67.31 °, β = 81.64 °, γ = 82.76 °
Ho: neighbours 7 to 8 O at 2.14–2.77 Å, 0 to 1 F at 2.48 Å
C: neighbours 3 F at 1.31–1.38 Å, 0 to 1 S at 1.82 Å
S: neighbours 3 to 4 O at 1.41–1.83 Å, 0 to 1 C at 1.82 Å
O: neighbours 0 to 2 O at 1.20–1.35 Å, 0 to 1 Ho at 2.14–2.77 Å, 0 to 2 S at 1.41–1.83 Å
F: neighbours 1 C at 1.31–1.38 Å, 0 to 1 Ho at 2.48 Å
Volume 512.7 Å³ per formula unit, formation energy -1.235 eV/atom